Relaxed crystal structure (calculated, from a machine-learned potential, ±4 kJ/mol per atom)

Ba7U7O24
Space group P1 (No. 1), 38 atoms in the conventional cell
Cell: a = 6.128 Å, b = 10.617 Å, c = 10.650 Å, α = 70.17 °, β = 89.97 °, γ = 89.95 °
Ba ×1 at 0.0231 0.5886 0.6404; neighbours 11 O at 2.63–3.49 Å
Ba ×1 at 0.0067 0.1424 0.0960; neighbours 11 O at 2.63–3.29 Å
Ba ×1 at 0.4672 0.1321 0.6472; neighbours 11 O at 2.73–3.43 Å
Ba ×1 at 0.5394 0.3638 0.8543; neighbours 11 O at 2.72–3.50 Å
Ba ×1 at 0.5189 0.8747 0.3788; neighbours 12 O at 2.69–3.52 Å
Ba ×1 at 0.9749 0.9108 0.8536; neighbours 10 O at 2.63–3.28 Å
Ba ×1 at 0.9898 0.3600 0.4035; neighbours 11 O at 2.63–3.47 Å
U ×1 at 0.5003 0.7461 0.7545; neighbours 6 O at 2.12–2.20 Å
U ×1 at 0.4944 0.9923 0.0099; neighbours 6 O at 2.01–2.28 Å
U ×1 at 0.4999 0.2553 0.2463; neighbours 6 O at 2.12–2.23 Å
U ×1 at 0.5020 0.5028 0.4894; neighbours 6 O at 2.02–2.28 Å
U ×1 at 0.9995 0.9915 0.4949; neighbours 6 O at 1.98–2.24 Å
U ×1 at 0.0015 0.7472 0.2444; neighbours 6 O at 2.19–2.33 Å
U ×1 at 0.0060 0.5116 0.0047; neighbours 6 O at 1.98–2.25 Å
O ×1 at 0.9793 0.3799 0.9110; neighbours 1 U at 1.98 Å, 4 Ba at 2.63–3.50 Å
O ×1 at 0.9860 0.8386 0.4143; neighbours 2 U at 2.08–2.33 Å, 3 Ba at 2.90–3.29 Å
O ×1 at 0.2435 0.0865 0.8943; neighbours 1 U at 2.01 Å, 4 Ba at 2.63–3.36 Å
O ×1 at 0.2201 0.8648 0.6524; neighbours 2 U at 2.19–2.22 Å, 4 Ba at 2.79–3.41 Å
O ×1 at 0.2092 0.3662 0.1626; neighbours 2 U at 2.15–2.24 Å, 2 Ba at 2.88–2.97 Å
O ×1 at 0.2068 0.5938 0.3855; neighbours 2 U at 2.17–2.20 Å, 3 Ba at 2.77–3.52 Å
O ×1 at 0.3028 0.3852 0.6321; neighbours 1 U at 2.02 Å, 4 Ba at 2.72–3.18 Å
O ×1 at 0.2843 0.5891 0.8627; neighbours 2 U at 2.14–2.24 Å, 2 Ba at 2.86–2.88 Å
O ×1 at 0.2647 0.8945 0.1666; neighbours 2 U at 2.16–2.20 Å, 2 Ba at 2.69–2.94 Å
O ×1 at 0.2823 0.0940 0.3692; neighbours 2 U at 2.22–2.23 Å, 4 Ba at 2.71–3.47 Å
O ×1 at 0.5025 0.8599 0.8841; neighbours 2 U at 2.12–2.25 Å, 3 Ba at 2.94–3.28 Å
O ×1 at 0.5097 0.3324 0.4072; neighbours 2 U at 2.14–2.26 Å, 3 Ba at 2.73–3.20 Å
O ×1 at 0.5008 0.6529 0.6004; neighbours 2 U at 2.19–2.28 Å, 4 Ba at 2.71–3.34 Å
O ×1 at 0.4912 0.1629 0.0950; neighbours 2 U at 2.15–2.28 Å, 4 Ba at 2.74–3.50 Å
O ×1 at 0.7079 0.9047 0.6217; neighbours 2 U at 2.20–2.24 Å, 3 Ba at 2.92–2.98 Å
O ×1 at 0.7033 0.1106 0.8729; neighbours 1 U at 2.03 Å, 4 Ba at 2.75–3.13 Å
O ×1 at 0.7365 0.3939 0.1358; neighbours 2 U at 2.12–2.25 Å, 3 Ba at 3.16–3.35 Å
O ×1 at 0.7248 0.6285 0.3504; neighbours 2 U at 2.12–2.19 Å, 3 Ba at 3.01–3.49 Å
O ×1 at 0.7884 0.6361 0.8400; neighbours 2 U at 2.14–2.24 Å, 3 Ba at 2.75–3.23 Å
O ×1 at 0.7560 0.4102 0.6051; neighbours 1 U at 2.02 Å, 4 Ba at 2.63–3.34 Å
O ×1 at 0.7743 0.1182 0.3403; neighbours 2 U at 2.22 Å, 3 Ba at 2.90–3.16 Å
O ×1 at 0.7711 0.9107 0.1379; neighbours 2 U at 2.16–2.23 Å, 3 Ba at 2.76–3.27 Å
O ×1 at 0.0168 0.1229 0.5898; neighbours 1 U at 1.98 Å, 4 Ba at 2.63–3.43 Å
O ×1 at 0.0186 0.6722 0.0734; neighbours 2 U at 2.07–2.22 Å, 1 Ba at 2.82 Å
Volume 651.8 Å³ per formula unit, formation energy -12824 kJ/mol

* * *

Relaxed crystal structures (±0.9 kcal/mol per atom)

### BaV2U2O12
Space group Pc (No. 7), 34 atoms in the conventional cell
Cell: a = 6.466 Å, b = 8.355 Å, c = 10.442 Å, β = 104.77 °
Ba ×2 at 0.5464 0.9720 0.8455; neighbours 11 O at 2.70–3.35 Å
U ×2 at 0.9787 0.7684 0.6799; neighbours 7 O at 1.81–2.40 Å
U ×2 at 0.0184 0.2735 0.8210; neighbours 7 O at 1.79–2.38 Å
V ×2 at 0.1186 0.0991 0.5548; neighbours 5 O at 1.62–1.90 Å
V ×2 at 0.8817 0.6031 0.9487; neighbours 5 O at 1.60–1.97 Å
O ×2 at 0.2627 0.7295 0.7295; neighbours 1 U at 1.81 Å, 1 Ba at 2.79 Å
O ×2 at 0.7397 0.2207 0.7573; neighbours 1 U at 1.81 Å, 1 Ba at 2.70 Å
O ×2 at 0.9539 0.1836 0.3920; neighbours 2 V at 1.90–1.97 Å, 1 U at 2.30 Å, 1 Ba at 2.87 Å
O ×2 at 0.0504 0.6941 0.1067; neighbours 2 V at 1.89 Å, 1 U at 2.32 Å
O ×2 at 0.7004 0.8341 0.6354; neighbours 1 U at 1.82 Å, 2 Ba at 2.87–3.35 Å
O ×2 at 0.3019 0.2949 0.8848; neighbours 1 U at 1.79 Å, 1 Ba at 3.21 Å
O ×2 at 0.3682 0.0929 0.5533; neighbours 1 V at 1.62 Å, 2 Ba at 2.76–3.14 Å
O ×2 at 0.6353 0.6383 0.9396; neighbours 1 V at 1.60 Å, 1 Ba at 2.96 Å
O ×2 at 0.1107 0.0372 0.7209; neighbours 1 V at 1.82 Å, 2 U at 2.38–2.40 Å, 1 Ba at 2.84 Å
O ×2 at 0.9211 0.5415 0.7882; neighbours 1 V at 1.83 Å, 2 U at 2.29–2.33 Å
O ×2 at 0.0040 0.9097 0.4910; neighbours 1 V at 1.80 Å, 2 U at 2.34–2.36 Å, 1 Ba at 3.12 Å
O ×2 at 0.9417 0.4014 0.0044; neighbours 1 V at 1.79 Å, 2 U at 2.28–2.35 Å
Volume 272.7 Å³ per formula unit, formation energy -1173 kcal/mol

### Ba2YUO6
Space group Fm-3m (No. 225), 40 atoms in the conventional cell
Cell: a = 8.706 Å
Ba ×8 at 0.7500 0.7500 0.2500; neighbours 12 O at 3.08 Å
Y ×4 at 0.0000 0.0000 0.5000; neighbours 6 O at 2.22 Å
U ×4 at 0.5000 0.0000 0.5000; neighbours 6 O at 2.13 Å
O ×24 at 0.7449 0.0000 0.5000; neighbours 1 U at 2.13 Å, 1 Y at 2.22 Å, 4 Ba at 3.08 Å
Volume 165.0 Å³ per formula unit, formation energy -832 kcal/mol
Same arrangement of atoms: Sr2TbFeO6, Rb2AgAsCl6, MgLu2GeO6, Rb2NaErCl6

### Ba8V7O22
Space group C2 (No. 5), 74 atoms in the conventional cell
Cell: a = 9.957 Å, b = 5.764 Å, c = 19.208 Å, β = 99.73 °
Ba ×4 at 0.1132 0.5084 0.8330; neighbours 10 O at 2.65–2.94 Å
Ba ×4 at 0.3186 0.4945 0.4568; neighbours 10 O at 2.61–2.96 Å
Ba ×4 at 0.4068 0.5185 0.6860; neighbours 11 O at 2.71–3.63 Å
Ba ×4 at 0.1826 0.5084 0.0484; neighbours 12 O at 2.74–3.26 Å
V ×2 at 0.0000 0.0129 0.0000; neighbours 6 O at 1.91–1.95 Å, 2 V at 2.47 Å
V ×4 at 0.2420 0.5050 0.2312; neighbours 4 O at 1.71–1.84 Å
V ×4 at 0.0324 0.4945 0.6040; neighbours 4 O at 1.70–1.72 Å
V ×4 at 0.4585 0.5073 0.8697; neighbours 6 O at 1.98–2.10 Å, 1 V at 2.47 Å
O ×4 at 0.0457 0.4689 0.6930; neighbours 1 V at 1.70 Å, 4 Ba at 2.67–3.63 Å
O ×4 at 0.2945 0.4620 0.3197; neighbours 1 V at 1.71 Å, 3 Ba at 2.61–3.24 Å
O ×4 at 0.6054 0.5049 0.8107; neighbours 2 V at 1.83–2.00 Å, 4 Ba at 2.84–3.14 Å
O ×4 at 0.8544 0.2538 0.8092; neighbours 2 V at 1.84–2.01 Å, 4 Ba at 2.85–3.18 Å
O ×4 at 0.8529 0.7545 0.8029; neighbours 2 V at 1.78–2.10 Å, 4 Ba at 2.84–3.26 Å
O ×4 at 0.1889 0.4960 0.5776; neighbours 1 V at 1.72 Å, 4 Ba at 2.75–2.96 Å
O ×4 at 0.9428 0.7401 0.5741; neighbours 1 V at 1.72 Å, 4 Ba at 2.76–2.94 Å
O ×4 at 0.9420 0.2559 0.5689; neighbours 1 V at 1.72 Å, 4 Ba at 2.71–2.93 Å
O ×4 at 0.9418 0.2387 0.0610; neighbours 2 V at 1.91–2.02 Å, 4 Ba at 2.69–2.90 Å
O ×4 at 0.6733 0.5039 0.0635; neighbours 2 V at 1.94–1.99 Å, 4 Ba at 2.65–2.93 Å
O ×4 at 0.9456 0.7776 0.0630; neighbours 2 V at 1.95–1.98 Å, 4 Ba at 2.67–2.91 Å
Volume 543.3 Å³ per formula unit, formation energy -2552 kcal/mol

### Ba5V5O14
Space group Cc (No. 9), 96 atoms in the conventional cell
Cell: a = 9.983 Å, b = 5.755 Å, c = 23.678 Å, β = 90.03 °
Ba ×4 at 0.8254 0.4983 0.2114; neighbours 12 O at 2.73–3.30 Å
Ba ×4 at 0.8268 0.5002 0.3837; neighbours 10 O at 2.65–2.94 Å
Ba ×4 at 0.5084 0.4828 0.0000; neighbours 10 O at 2.81–3.35 Å
Ba ×4 at 0.6593 0.9964 0.1163; neighbours 10 O at 2.66–2.94 Å
Ba ×4 at 0.6589 0.0023 0.7886; neighbours 12 O at 2.73–3.30 Å
V ×4 at 0.8247 0.4994 0.0651; neighbours 4 O at 1.71–1.84 Å
V ×4 at 0.9914 0.9967 0.1459; neighbours 6 O at 1.97–2.10 Å, 1 V at 2.46 Å
V ×4 at 0.9925 0.9998 0.8541; neighbours 6 O at 1.98–2.11 Å, 1 V at 2.46 Å
V ×4 at 0.9945 0.9963 0.2500; neighbours 6 O at 1.90–1.96 Å, 2 V at 2.46 Å
V ×4 at 0.6581 0.0010 0.4349; neighbours 4 O at 1.71–1.84 Å
O ×4 at 0.7894 0.5432 0.9952; neighbours 1 V at 1.71 Å, 3 Ba at 2.68–3.35 Å
O ×4 at 0.9084 0.7501 0.0972; neighbours 2 V at 1.83–2.01 Å, 4 Ba at 2.84–3.18 Å
O ×4 at 0.9090 0.7527 0.5913; neighbours 2 V at 1.79–2.10 Å, 4 Ba at 2.82–3.30 Å
O ×4 at 0.9135 0.7722 0.3010; neighbours 2 V at 1.94–1.98 Å, 4 Ba at 2.65–2.93 Å
O ×4 at 0.9137 0.7741 0.8003; neighbours 2 V at 1.95–1.98 Å, 4 Ba at 2.67–2.92 Å
O ×4 at 0.6464 0.4992 0.2987; neighbours 2 V at 1.90–2.02 Å, 4 Ba at 2.70–2.90 Å
O ×4 at 0.6601 0.4965 0.0998; neighbours 2 V at 1.84–2.01 Å, 4 Ba at 2.81–3.11 Å
O ×4 at 0.5745 0.2514 0.4026; neighbours 2 V at 1.83–2.01 Å, 4 Ba at 2.84–3.18 Å
O ×4 at 0.5769 0.2477 0.9003; neighbours 2 V at 1.84–2.00 Å, 4 Ba at 2.81–3.11 Å
O ×4 at 0.5670 0.2646 0.2014; neighbours 2 V at 1.90–2.02 Å, 4 Ba at 2.70–2.92 Å
O ×4 at 0.5660 0.2705 0.6995; neighbours 2 V at 1.93–1.99 Å, 4 Ba at 2.67–2.92 Å
O ×4 at 0.8262 0.0009 0.4089; neighbours 2 V at 1.79–2.11 Å, 4 Ba at 2.82–3.30 Å
O ×4 at 0.8392 0.0013 0.1992; neighbours 2 V at 1.96 Å, 4 Ba at 2.66–2.91 Å
O ×4 at 0.6183 0.0291 0.0048; neighbours 1 V at 1.71 Å, 3 Ba at 2.68–3.33 Å
Volume 340.1 Å³ per formula unit, formation energy -1623 kcal/mol

### BaV13O18
Space group R-3 (No. 148), 96 atoms in the conventional cell
Cell: a = 12.633 Å, c = 6.984 Å
Ba ×3 at 0.3333 0.6667 0.6667; neighbours 12 O at 2.82–2.95 Å
V ×18 at 0.5057 0.0635 0.8199; neighbours 6 O at 1.99–2.10 Å, 2 V at 2.63–2.68 Å
V ×18 at 0.2770 0.3816 0.8278; neighbours 6 O at 1.98–2.11 Å, 3 V at 2.42–2.68 Å
V ×3 at 0.6667 0.3333 0.8333; neighbours 6 O at 2.04 Å
O ×18 at 0.3750 0.0780 0.6757; neighbours 5 V at 2.02–2.11 Å
O ×18 at 0.1633 0.2542 0.0094; neighbours 4 V at 1.98–2.02 Å, 1 Ba at 2.82 Å
O ×18 at 0.1264 0.9825 0.6573; neighbours 4 V at 1.99–2.09 Å, 1 Ba at 2.95 Å
Volume 321.7 Å³ per formula unit, formation energy -1852 kcal/mol
Same arrangement of atoms: NaV13O18, SrV13O18

### Ba3VO5
Space group Ibam (No. 72), 36 atoms in the conventional cell
Cell: a = 7.183 Å, b = 7.266 Å, c = 11.825 Å
Ba ×4 at 0.0000 0.5000 0.7500; neighbours 10 O at 2.96–3.06 Å
Ba ×8 at 0.6785 0.6786 0.5000; neighbours 8 O at 2.64–2.99 Å
V ×4 at 0.0000 0.0000 0.7500; neighbours 4 O at 1.79 Å
O ×16 at 0.1306 0.1424 0.6559; neighbours 1 V at 1.79 Å, 5 Ba at 2.64–3.06 Å
O ×4 at 0.5000 0.0000 0.0000; neighbours 6 Ba at 2.65–2.96 Å
Volume 154.3 Å³ per formula unit, formation energy -615 kcal/mol